Crystal structure (calculated, machine-learned potential, ±0.7 kcal/mol per atom)

CrTiP3O12
Space group Cc (No. 9), 68 atoms in the conventional cell
Cell: a = 14.420 Å, b = 8.460 Å, c = 8.467 Å, β = 124.16 °
Ti ×4 at 0.8821 0.2552 0.4125; neighbours 6 O at 1.86–1.97 Å
Cr ×4 at 0.1167 0.2500 0.0833; neighbours 6 O at 1.72–1.97 Å
P ×4 at 0.0030 0.0229 0.2507; neighbours 4 O at 1.49–1.62 Å
P ×4 at 0.3553 0.1124 0.2449; neighbours 4 O at 1.51–1.55 Å
P ×4 at 0.1400 0.5953 0.2551; neighbours 4 O at 1.50–1.59 Å
O ×4 at 0.0946 0.0711 0.9171; neighbours 1 P at 1.51 Å, 1 Cr at 1.97 Å
O ×4 at 0.9653 0.3203 0.9058; neighbours 1 P at 1.51 Å, 1 Cr at 1.92 Å
O ×4 at 0.9450 0.1432 0.2966; neighbours 1 P at 1.50 Å, 1 Ti at 1.92 Å
O ×4 at 0.1574 0.3645 0.9530; neighbours 1 P at 1.59 Å, 1 Cr at 1.80 Å
O ×4 at 0.0710 0.1303 0.1903; neighbours 1 P at 1.62 Å, 1 Cr at 1.72 Å
O ×4 at 0.3494 0.9335 0.2605; neighbours 1 P at 1.53 Å, 1 Ti at 1.86 Å
O ×4 at 0.2628 0.1923 0.2570; neighbours 1 P at 1.55 Å, 1 Cr at 1.83 Å
O ×4 at 0.3314 0.8555 0.5492; neighbours 1 P at 1.52 Å, 1 Ti at 1.88 Å
O ×4 at 0.1420 0.4158 0.2517; neighbours 1 P at 1.52 Å, 1 Cr at 1.88 Å
O ×4 at 0.0305 0.3352 0.5990; neighbours 1 P at 1.50 Å, 1 Ti at 1.93 Å
O ×4 at 0.2354 0.6652 0.2510; neighbours 1 P at 1.52 Å, 1 Ti at 1.92 Å
O ×4 at 0.4196 0.5694 0.5774; neighbours 1 P at 1.49 Å, 1 Ti at 1.97 Å
Volume 213.7 Å³ per formula unit, formation energy −933 kcal/mol